Relaxed crystal structure (calculated, ±0.05 eV per atom)

FeNiPt2
Space group P4/mmm (No. 123), 4 atoms in the conventional cell
Cell: a = 3.826 Å, c = 3.633 Å
Fe ×1 at 0.5000 0.5000 0.0000; neighbours 8 Pt at 2.64 Å, 4 Ni at 2.71 Å
Ni ×1 at 0.0000 0.0000 0.0000; neighbours 8 Pt at 2.64 Å, 4 Fe at 2.71 Å
Pt ×2 at 0.0000 0.5000 0.5000; neighbours 4 Fe at 2.64 Å, 4 Ni at 2.64 Å, 4 Pt at 2.71 Å
Volume 53.2 Å³ per formula unit, formation energy -1.08 eV per formula unit